Relaxed crystal structure (computed, machine-learned potential, ±1.2 kcal/mol per atom)

PrCo2Al8
Space group Pbam (No. 55), 44 atoms in the conventional cell
Cell: a = 12.409 Å, b = 14.299 Å, c = 3.987 Å
Pr ×4; neighbours 15 Al at 3.12–3.92 Å, 5 Co at 3.94–4.06 Å, 2 Pr at 3.99 Å
Al ×4; neighbours 2 Co at 2.51 Å, 8 Al at 2.67–3.01 Å, 2 Pr at 3.18 Å
Al ×4; neighbours 2 Co at 2.31–2.34 Å, 8 Al at 2.78–2.89 Å, 2 Pr at 3.18–3.33 Å
Al ×4; neighbours 2 Co at 2.50 Å, 7 Al at 2.68–3.00 Å, 2 Pr at 3.16 Å
Al ×4; neighbours 2 Co at 2.55 Å, 6 Al at 2.63–2.85 Å, 2 Pr at 3.14 Å
Al ×2; neighbours 2 Co at 2.33 Å, 8 Al at 2.76–2.89 Å, 2 Pr at 3.27 Å
Al ×4; neighbours 2 Co at 2.59 Å, 8 Al at 2.68–2.98 Å, 2 Pr at 3.13 Å
Al ×4; neighbours 2 Co at 2.55 Å, 5 Al at 2.62–2.81 Å, 2 Pr at 3.12 Å
Al ×4; neighbours 3 Co at 2.45–2.52 Å, 6 Al at 2.89–3.01 Å, 2 Pr at 3.92 Å
Al ×2; neighbours 4 Co at 2.44 Å, 8 Al at 2.62–2.89 Å
Co ×4; neighbours 9 Al at 2.31–2.55 Å, 1 Co at 2.83 Å, 2 Pr at 3.98–4.02 Å
Co ×4; neighbours 9 Al at 2.33–2.59 Å, 3 Pr at 3.94–4.06 Å
Volume 176.8 Å³ per formula unit, formation energy -125 kcal/mol